# Crystal structure (calculated, ±3 kJ/mol per atom)

### TlSb5S8
Space group Pc (No. 7), 56 atoms in the conventional cell
Cell: a = 8.032 Å, b = 19.234 Å, c = 11.889 Å, β = 130.58 °
Tl ×2 at 0.0010 0.4441 0.0006; neighbours 8 S at 3.15–3.59 Å
Tl ×2 at 0.9245 0.0528 0.7352; neighbours 7 S at 3.09–3.45 Å
Sb ×2 at 0.7958 0.2872 0.5396; neighbours 4 S at 2.49–2.92 Å
Sb ×2 at 0.4251 0.4545 0.4483; neighbours 4 S at 2.47–2.84 Å
Sb ×2 at 0.6010 0.2146 0.7330; neighbours 3 S at 2.42–2.53 Å
Sb ×2 at 0.1806 0.2637 0.9856; neighbours 4 S at 2.41–2.87 Å
Sb ×2 at 0.3719 0.3709 0.7860; neighbours 3 S at 2.43–2.52 Å
Sb ×2 at 0.9748 0.1290 0.4683; neighbours 3 S at 2.45–2.49 Å
Sb ×2 at 0.4015 0.0464 0.1994; neighbours 3 S at 2.43–2.51 Å
Sb ×2 at 0.5944 0.1515 0.0245; neighbours 4 S at 2.46–2.74 Å
Sb ×2 at 0.1994 0.2253 0.2884; neighbours 5 S at 2.45–2.77 Å
Sb ×2 at 0.8324 0.3515 0.2622; neighbours 3 S at 2.45–2.57 Å
S ×2 at 0.1706 0.2786 0.4619; neighbours 2 Sb at 2.45–2.57 Å
S ×2 at 0.2211 0.2247 0.8115; neighbours 2 Sb at 2.41–2.74 Å
S ×2 at 0.5496 0.1994 0.1955; neighbours 2 Sb at 2.46–2.63 Å
S ×2 at 0.3964 0.4026 0.9939; neighbours 2 Sb at 2.43–2.84 Å, 1 Tl at 3.33 Å
S ×2 at 0.4766 0.4941 0.7824; neighbours 2 Sb at 2.47–2.52 Å, 2 Tl at 3.25–3.34 Å
S ×2 at 0.7861 0.0156 0.4146; neighbours 2 Sb at 2.48 Å, 2 Tl at 3.26–3.28 Å
S ×2 at 0.3361 0.0818 0.6890; neighbours 2 Sb at 2.49 Å
S ×2 at 0.4330 0.0359 0.0102; neighbours 2 Sb at 2.43–2.52 Å, 2 Tl at 3.18–3.45 Å
S ×2 at 0.8341 0.2923 0.0803; neighbours 2 Sb at 2.45–2.64 Å, 1 Tl at 3.59 Å
S ×2 at 0.0005 0.1100 0.2760; neighbours 3 Sb at 2.45–2.74 Å, 1 Tl at 3.17 Å
S ×2 at 0.5750 0.1652 0.5345; neighbours 3 Sb at 2.42–2.92 Å, 1 Tl at 3.09 Å
S ×2 at 0.4358 0.3419 0.3298; neighbours 3 Sb at 2.51–2.77 Å
S ×2 at 0.0177 0.4607 0.2806; neighbours 2 Sb at 2.49 Å, 2 Tl at 3.26 Å
S ×2 at 0.7760 0.3235 0.7318; neighbours 3 Sb at 2.49–2.87 Å, 1 Tl at 3.37 Å
S ×2 at 0.9838 0.4019 0.5830; neighbours 2 Sb at 2.47–2.53 Å, 1 Tl at 3.15 Å
S ×2 at 0.9579 0.1594 0.9463; neighbours 2 Sb at 2.51 Å, 1 Tl at 3.11 Å
Volume 348.7 Å³ per formula unit, formation energy -437 kJ/mol